Relaxed crystal structures (calculated, from a machine-learned potential, ±0.05 eV/atom)

RbMg6Ga
Space group Pm (No. 6), 8 atoms in the conventional cell
Cell: a = 5.352 Å, b = 4.816 Å, c = 9.096 Å, β = 103.23 °
Rb ×1 at 0.1148 0.5000 0.4456; neighbours 1 Ga at 3.35 Å, 13 Mg at 3.76–4.39 Å, 4 Rb at 4.82–5.35 Å
Mg ×1 at 0.1941 0.5000 0.0198; neighbours 2 Ga at 2.66–2.91 Å, 7 Mg at 2.96–3.29 Å, 1 Rb at 3.99 Å
Mg ×1 at 0.6597 0.5000 0.7905; neighbours 1 Ga at 2.83 Å, 7 Mg at 3.02–3.21 Å, 2 Rb at 3.76–4.39 Å
Mg ×1 at 0.5148 0.0000 0.2276; neighbours 2 Ga at 2.92 Å, 4 Mg at 3.06–3.29 Å, 4 Rb at 4.03–4.14 Å
Mg ×1 at 0.8666 0.0000 0.0056; neighbours 2 Ga at 2.79 Å, 7 Mg at 2.96–3.26 Å
Mg ×1 at 0.2723 0.0000 0.8118; neighbours 8 Mg at 3.09–3.37 Å, 2 Rb at 4.04 Å
Mg ×1 at 0.6733 0.0000 0.5925; neighbours 5 Mg at 3.02–3.37 Å, 4 Rb at 3.82 Å
Ga ×1 at 0.7044 0.5000 0.1067; neighbours 7 Mg at 2.66–2.92 Å, 1 Rb at 3.35 Å
Volume 228.2 Å³ per formula unit, formation energy 0.105 eV/atom

RbMg14Ga
Space group Amm2 (No. 38), 32 atoms in the conventional cell
Cell: a = 10.519 Å, b = 6.491 Å, c = 11.402 Å
Rb ×2 at 0.5000 0.5000 0.6898; neighbours 14 Mg at 3.24–4.35 Å, 2 Ga at 3.29 Å
Mg ×2 at 0.0000 0.5000 0.6634; neighbours 12 Mg at 3.13–3.32 Å
Mg ×2 at 0.0000 0.0000 0.6653; neighbours 12 Mg at 3.15–3.35 Å
Mg ×4 at 0.5000 0.7464 0.4346; neighbours 1 Ga at 2.88 Å, 8 Mg at 3.18–3.47 Å, 2 Rb at 3.24–3.32 Å
Mg ×4 at 0.0000 0.7407 0.4142; neighbours 12 Mg at 3.06–3.37 Å
Mg ×8 at 0.2408 0.7543 0.5787; neighbours 10 Mg at 3.15–3.39 Å, 1 Ga at 3.24 Å, 1 Rb at 3.43 Å
Mg ×4 at 0.2291 0.0000 0.3386; neighbours 11 Mg at 3.06–3.47 Å, 1 Rb at 3.32 Å
Mg ×4 at 0.2668 0.5000 0.3253; neighbours 11 Mg at 3.18–3.37 Å, 1 Ga at 3.22 Å, 2 Rb at 4.35 Å
Ga ×2 at 0.5000 0.0000 0.6417; neighbours 8 Mg at 2.88–3.24 Å, 2 Rb at 3.29 Å
Volume 389.3 Å³ per formula unit, formation energy 0.117 eV/atom

MgRh2Ga
Space group Fm-3m (No. 225), 16 atoms in the conventional cell
Cell: a = 6.034 Å
Mg ×4 at 0.5000 0.5000 0.5000; neighbours 8 Rh at 2.61 Å, 6 Ga at 3.02 Å
Ga ×4 at 0.0000 0.0000 0.0000; neighbours 8 Rh at 2.61 Å, 6 Mg at 3.02 Å
Rh ×8 at 0.2500 0.2500 0.7500; neighbours 4 Mg at 2.61 Å, 4 Ga at 2.61 Å, 6 Rh at 3.02 Å
Volume 54.9 Å³ per formula unit, formation energy -0.724 eV/atom
Same arrangement of atoms: TaNb2Re, Zr2TcAl, MgLuCd2, BeVFe2

MgGa2S4
Space group Fd-3m (No. 227), 56 atoms in the conventional cell, origin choice 2
Cell: a = 10.243 Å
Mg ×8 at 0.1250 0.6250 0.1250; neighbours 4 S at 2.41 Å
Ga ×16 at 0.2500 0.5000 0.7500; neighbours 6 S at 2.45 Å
S ×32 at 0.9890 0.7610 0.9890; neighbours 1 Mg at 2.41 Å, 3 Ga at 2.45 Å
Volume 134.3 Å³ per formula unit, formation energy -1.017 eV/atom
Same arrangement of atoms: MgMn2S4, In2FeS4, Al2FeO4, MgHo2Se4

MgGa2S4
Space group C2/c (No. 15), 84 atoms in the conventional cell
Cell: a = 12.672 Å, b = 22.504 Å, c = 6.381 Å, β = 108.69 °
Mg ×4 at 0.0000 0.8706 0.7500; neighbours 6 S at 2.52–2.69 Å
Mg ×4 at 0.5000 0.5436 0.7500; neighbours 6 S at 2.51–2.59 Å
Mg ×4 at 0.5000 0.7173 0.7500; neighbours 6 S at 2.55–2.63 Å
Ga ×8 at 0.2928 0.8749 0.6195; neighbours 4 S at 2.22–2.35 Å
Ga ×8 at 0.7893 0.5402 0.6188; neighbours 4 S at 2.18–2.33 Å
Ga ×8 at 0.8160 0.7006 0.6464; neighbours 4 S at 2.22–2.31 Å
S ×8 at 0.1088 0.8684 0.4816; neighbours 1 Ga at 2.22 Å, 3 Mg at 2.52–2.59 Å
S ×8 at 0.6077 0.5439 0.4816; neighbours 1 Ga at 2.18 Å, 3 Mg at 2.51–2.58 Å
S ×8 at 0.6274 0.7160 0.4953; neighbours 2 Ga at 2.30 Å, 2 Mg at 2.63–2.69 Å
S ×8 at 0.8755 0.6181 0.5013; neighbours 3 Ga at 2.31–2.33 Å
S ×8 at 0.3679 0.9592 0.5025; neighbours 3 Ga at 2.31–2.35 Å
S ×8 at 0.3851 0.8014 0.5130; neighbours 2 Ga at 2.22–2.25 Å, 1 Mg at 2.56 Å
Volume 143.7 Å³ per formula unit, formation energy -1.139 eV/atom

Mg2Ga3VS8
Space group C2/m (No. 12), 28 atoms in the conventional cell
Cell: a = 12.518 Å, b = 7.244 Å, c = 7.256 Å, β = 125.28 °
Mg ×4 at 0.6250 0.5000 0.8757; neighbours 4 S at 2.41 Å
V ×2 at 0.5000 0.0000 0.0000; neighbours 6 S at 2.44 Å
Ga ×2 at 0.5000 0.0000 0.5000; neighbours 6 S at 2.45 Å
Ga ×4 at 0.7500 0.7500 0.5000; neighbours 6 S at 2.45 Å
S ×4 at 0.7613 0.5000 0.7401; neighbours 1 Mg at 2.41 Å, 1 V at 2.44 Å, 2 Ga at 2.46 Å
S ×8 at 0.5104 0.2273 0.2594; neighbours 1 Mg at 2.41 Å, 1 V at 2.45 Å, 2 Ga at 2.45 Å
S ×4 at 0.7392 0.0000 0.7159; neighbours 1 Mg at 2.42 Å, 3 Ga at 2.45 Å
Volume 268.5 Å³ per formula unit, formation energy -1.067 eV/atom

Mg2GaV3S8
Space group R-3m (No. 166), 42 atoms in the conventional cell
Cell: a = 7.173 Å, c = 17.944 Å
Mg ×6 at 0.0000 0.0000 0.8748; neighbours 4 S at 2.40–2.43 Å
V ×9 at 0.5000 0.0000 0.0000; neighbours 6 S at 2.45 Å
Ga ×3 at 0.6667 0.3333 0.8333; neighbours 6 S at 2.44 Å
S ×6 at 0.0000 0.0000 0.7394; neighbours 1 Mg at 2.43 Å, 3 V at 2.45 Å
S ×18 at 0.5149 0.0299 0.7467; neighbours 1 Mg at 2.40 Å, 1 Ga at 2.44 Å, 2 V at 2.45 Å
Volume 266.5 Å³ per formula unit, formation energy -1.170 eV/atom
Same arrangement of atoms: Cu2NiCr3Se8, Mg2Y3MoS8, Mg2La3MoS8, Mg2TiV3S8

Mg2Ga3WS8
Space group R-3m (No. 166), 42 atoms in the conventional cell
Cell: a = 7.229 Å, c = 18.029 Å
Mg ×6 at 0.3333 0.6667 0.7934; neighbours 4 S at 2.42 Å
Ga ×9 at 0.3333 0.1667 0.6667; neighbours 6 S at 2.46 Å
W ×3 at 0.0000 0.0000 0.5000; neighbours 6 S at 2.47 Å
S ×18 at 0.9705 0.4852 0.7460; neighbours 1 Mg at 2.43 Å, 2 Ga at 2.46 Å, 1 W at 2.47 Å
S ×6 at 0.0000 0.0000 0.7391; neighbours 1 Mg at 2.42 Å, 3 Ga at 2.46 Å
Volume 272.0 Å³ per formula unit, formation energy -0.919 eV/atom
Same arrangement of atoms: Mg2Dy3WS8, NiMn2V3O8, Mg2Ni3MnS8, Mg2Y3CrS8

* * *

Relaxed crystal structures (±0.05 eV per atom)

Mg6GaSb
Space group Amm2 (No. 38), 16 atoms in the conventional cell
Cell: a = 5.096 Å, b = 6.376 Å, c = 10.758 Å
Mg ×4 at 0.5000 0.7492 0.0847; neighbours 2 Ga at 3.10–3.16 Å, 2 Sb at 3.12 Å, 8 Mg at 3.13–3.20 Å
Mg ×4 at 0.0000 0.7581 0.9159; neighbours 8 Mg at 3.08–3.29 Å, 2 Ga at 3.11 Å, 2 Sb at 3.16 Å
Mg ×2 at 0.0000 0.5000 0.1681; neighbours 10 Mg at 3.08–3.19 Å, 2 Ga at 3.10 Å
Mg ×2 at 0.0000 0.5000 0.6652; neighbours 10 Mg at 3.09–3.19 Å, 2 Sb at 3.13 Å
Ga ×2 at 0.5000 0.5000 0.3317; neighbours 10 Mg at 3.10–3.16 Å, 2 Sb at 3.19 Å
Sb ×2 at 0.5000 0.5000 0.8337; neighbours 10 Mg at 3.12–3.16 Å, 2 Ga at 3.19 Å
Volume 174.8 Å³ per formula unit, formation energy -0.65 eV per formula unit

---

MgSc2Ga
Space group Imm2 (No. 44), 8 atoms in the conventional cell
Cell: a = 3.404 Å, b = 4.830 Å, c = 10.180 Å
Mg ×2 at 0.5000 0.5000 0.2772; neighbours 2 Ga at 2.78 Å, 8 Sc at 3.00–3.32 Å, 2 Mg at 3.40 Å
Sc ×2 at 0.5000 0.0000 0.5009; neighbours 4 Ga at 2.96 Å, 6 Sc at 3.25–3.40 Å, 4 Mg at 3.29–3.32 Å
Sc ×2 at 0.0000 0.0000 0.2287; neighbours 4 Ga at 2.94–3.61 Å, 4 Mg at 3.00 Å, 6 Sc at 3.25–3.40 Å
Ga ×2 at 0.0000 0.5000 0.4928; neighbours 2 Mg at 2.78 Å, 8 Sc at 2.94–3.61 Å
Volume 83.7 Å³ per formula unit, formation energy -1.09 eV per formula unit

---

MgSc2Ga
Space group Fm-3m (No. 225), 16 atoms in the conventional cell
Cell: a = 6.841 Å
Mg ×4 at 0.0000 0.0000 0.0000; neighbours 8 Sc at 2.96 Å
Sc ×8 at 0.7500 0.7500 0.7500; neighbours 4 Ga at 2.96 Å, 4 Mg at 2.96 Å, 6 Sc at 3.42 Å
Ga ×4 at 0.0000 0.0000 0.5000; neighbours 8 Sc at 2.96 Å
Volume 80.0 Å³ per formula unit, formation energy -1.45 eV per formula unit
Same arrangement of atoms: Yb2ZnPb, Ca2ZnIn, LiHo2Tc, MgLa2Tl

---

MgSc2Ga2
Space group P4/mbm (No. 127), 10 atoms in the conventional cell
Cell: a = 7.363 Å, c = 3.641 Å
Mg ×2 at 0.0000 0.0000 0.0000; neighbours 4 Ga at 2.92 Å, 8 Sc at 3.27 Å
Sc ×4 at 0.3240 0.1760 0.5000; neighbours 6 Ga at 2.77–2.88 Å, 4 Mg at 3.27 Å, 7 Sc at 3.64–3.84 Å
Ga ×4 at 0.8770 0.6230 0.0000; neighbours 1 Ga at 2.56 Å, 6 Sc at 2.77–2.88 Å, 2 Mg at 2.92 Å
Volume 98.7 Å³ per formula unit, formation energy -2.67 eV per formula unit
Same arrangement of atoms: MgTb2Cu2, Nd2Pd2In, Pu2Rh2In, Nd2Rh2In